Crystal structures (computed, from a machine-learned potential, ±5 kJ/mol per atom)

### PdBiTe
Space group P2_13 (No. 198), 12 atoms in the conventional cell
Cell: a = 6.628 Å
Bi ×4 at 0.8682 0.8682 0.8682; neighbours 3 Pd at 2.77 Å, 1 Te at 2.97 Å
Te ×4 at 0.1273 0.1273 0.1273; neighbours 3 Pd at 2.71 Å, 1 Bi at 2.97 Å
Pd ×4 at 0.5050 0.5050 0.5050; neighbours 3 Te at 2.71 Å, 3 Bi at 2.77 Å
Volume 72.8 Å³ per formula unit, formation energy -109 kJ/mol

### TmPdBi
Space group F-43m (No. 216), 12 atoms in the conventional cell
Cell: a = 6.564 Å
Tm ×4 at 0.0000 0.5000 0.5000; neighbours 4 Pd at 2.84 Å, 6 Bi at 3.28 Å, 12 Tm at 4.64 Å
Bi ×4 at 0.5000 0.0000 0.0000; neighbours 4 Pd at 2.84 Å, 6 Tm at 3.28 Å
Pd ×4 at 0.7500 0.2500 0.2500; neighbours 4 Tm at 2.84 Å, 4 Bi at 2.84 Å
Volume 70.7 Å³ per formula unit, formation energy -302 kJ/mol

### YbPd2Bi
Space group Fm-3m (No. 225), 16 atoms in the conventional cell
Cell: a = 6.770 Å
Yb ×4 at 0.5000 0.5000 0.0000; neighbours 8 Pd at 2.93 Å, 6 Bi at 3.38 Å
Bi ×4 at 0.0000 0.0000 0.5000; neighbours 8 Pd at 2.93 Å, 6 Yb at 3.38 Å
Pd ×8 at 0.7500 0.7500 0.2500; neighbours 4 Bi at 2.93 Å, 4 Yb at 2.93 Å, 6 Pd at 3.38 Å
Volume 77.6 Å³ per formula unit, formation energy -270 kJ/mol